Lowest-energy products of mixtures of solids, 0 K (computed, from a machine-learned potential)

BeF2 + Hf: no products of lower energy found

Sm2Te3 + HgTe: no products of lower energy found